# Crystal structures (computed, from a machine-learned potential, ±1.2 kcal/mol per atom)

ErFe10V2N
Space group Immm (No. 71), 28 atoms in the conventional cell
Cell: a = 4.738 Å, b = 8.561 Å, c = 8.561 Å
Er ×2 at 0.0000 0.0000 0.0000; neighbours 2 N at 2.37 Å, 18 Fe at 3.04–3.25 Å, 2 V at 3.08 Å
V ×4 at 0.0000 0.0000 0.6405; neighbours 1 V at 2.41 Å, 12 Fe at 2.62–2.92 Å, 1 Er at 3.08 Å
Fe ×4 at 0.0000 0.2757 0.5000; neighbours 1 N at 1.92 Å, 8 Fe at 2.46–2.71 Å, 2 V at 2.65 Å, 2 Er at 3.05 Å
Fe ×4 at 0.5000 0.0000 0.2231; neighbours 1 N at 1.91 Å, 8 Fe at 2.46–2.71 Å, 2 V at 2.64 Å, 2 Er at 3.04 Å
Fe ×8 at 0.2500 0.2500 0.2500; neighbours 8 Fe at 2.37–2.62 Å, 2 V at 2.62 Å, 2 Er at 3.25 Å
Fe ×4 at 0.5000 0.8597 0.5000; neighbours 9 Fe at 2.40–2.66 Å, 4 V at 2.92 Å, 1 Er at 3.08 Å
N ×2 at 0.0000 0.5000 0.5000; neighbours 4 Fe at 1.91 Å, 2 Er at 2.37 Å
Volume 173.6 Å³ per formula unit, formation energy -40 kcal/mol

---

NdErFe17
Space group P6_3/mmc (No. 194), 38 atoms in the conventional cell
Cell: a = 8.498 Å, c = 8.301 Å
Nd ×2 at 0.6667 0.3333 0.2500; neighbours 20 Fe at 2.97–3.21 Å
Er ×2 at 0.0000 0.0000 0.7500; neighbours 18 Fe at 2.98–3.28 Å, 2 Er at 4.15 Å
Fe ×12 at 0.3707 0.0428 0.7500; neighbours 11 Fe at 2.42–3.51 Å, 1 Er at 2.98 Å, 1 Nd at 3.05 Å
Fe ×12 at 0.8351 0.6701 0.0163; neighbours 9 Fe at 2.44–2.68 Å, 2 Er at 3.11–3.28 Å, 1 Nd at 3.15 Å
Fe ×4 at 0.6667 0.3333 0.8927; neighbours 13 Fe at 2.37–2.76 Å, 1 Nd at 2.97 Å
Fe ×6 at 0.5000 0.0000 0.0000; neighbours 10 Fe at 2.46–2.61 Å, 2 Nd at 3.21 Å
Volume 259.5 Å³ per formula unit, formation energy 11 kcal/mol

---

NdEr3Fe34
Space group Cm (No. 8), 76 atoms in the conventional cell
Cell: a = 9.615 Å, b = 8.479 Å, c = 12.818 Å, β = 99.59 °
Nd ×2 at 0.3414 0.0000 0.3295; neighbours 19 Fe at 3.02–3.28 Å, 1 Er at 3.97 Å
Er ×2 at 0.3393 0.0000 0.8302; neighbours 19 Fe at 2.99–3.25 Å, 1 Er at 3.98 Å
Er ×2 at 0.6610 0.0000 0.1694; neighbours 19 Fe at 3.01–3.26 Å, 1 Nd at 3.97 Å
Er ×2 at 0.6602 0.0000 0.6700; neighbours 19 Fe at 2.99–3.26 Å, 1 Er at 3.98 Å
Fe ×4 at 0.4994 0.2041 0.9990; neighbours 11 Fe at 2.43–3.46 Å, 2 Er at 2.99–3.01 Å
Fe ×4 at 0.5009 0.2071 0.5017; neighbours 11 Fe at 2.43–3.51 Å, 1 Er at 3.00 Å, 1 Nd at 3.03 Å
Fe ×4 at 0.6456 0.6475 0.1453; neighbours 11 Fe at 2.43–3.52 Å, 1 Er at 3.01 Å, 1 Nd at 3.03 Å
Fe ×4 at 0.1483 0.1478 0.6490; neighbours 11 Fe at 2.43–3.45 Å, 2 Er at 2.99 Å
Fe ×4 at 0.8536 0.1458 0.3537; neighbours 11 Fe at 2.43–3.52 Å, 1 Er at 3.01 Å, 1 Nd at 3.02 Å
Fe ×4 at 0.8515 0.1479 0.8516; neighbours 11 Fe at 2.43–3.45 Å, 2 Er at 2.99 Å
Fe ×2 at 0.9992 0.0000 0.2493; neighbours 10 Fe at 2.43–2.62 Å, 1 Er at 3.24 Å, 1 Nd at 3.28 Å
Fe ×2 at 0.9999 0.0000 0.7504; neighbours 10 Fe at 2.43–2.59 Å, 2 Er at 3.25 Å
Fe ×4 at 0.7495 0.2499 0.9991; neighbours 10 Fe at 2.43–2.60 Å, 2 Er at 3.25 Å
Fe ×4 at 0.7503 0.2494 0.5013; neighbours 10 Fe at 2.43–2.61 Å, 1 Er at 3.24 Å, 1 Nd at 3.28 Å
Fe ×2 at 0.0962 0.0000 0.4530; neighbours 13 Fe at 2.39–2.78 Å, 1 Nd at 3.05 Å
Fe ×2 at 0.0957 0.0000 0.9511; neighbours 13 Fe at 2.39–2.78 Å, 1 Er at 3.02 Å
Fe ×2 at 0.9027 0.0000 0.0471; neighbours 13 Fe at 2.39–2.78 Å, 1 Er at 3.01 Å
Fe ×2 at 0.9041 0.0000 0.5495; neighbours 13 Fe at 2.39–2.78 Å, 1 Er at 3.01 Å
Fe ×4 at 0.4058 0.7492 0.1708; neighbours 9 Fe at 2.45–2.64 Å, 1 Nd at 3.08 Å, 2 Er at 3.16–3.25 Å
Fe ×4 at 0.4060 0.7502 0.6729; neighbours 9 Fe at 2.45–2.64 Å, 3 Er at 3.06–3.24 Å
Fe ×2 at 0.6573 0.0000 0.4231; neighbours 9 Fe at 2.44–2.64 Å, 1 Nd at 3.07 Å, 2 Er at 3.16–3.26 Å
Fe ×2 at 0.6551 0.0000 0.9214; neighbours 9 Fe at 2.45–2.64 Å, 3 Er at 3.07–3.23 Å
Fe ×4 at 0.5947 0.2500 0.3280; neighbours 9 Fe at 2.46–2.66 Å, 1 Er at 3.08 Å, 2 Nd at 3.18–3.23 Å
Fe ×4 at 0.5936 0.2495 0.8276; neighbours 9 Fe at 2.45–2.65 Å, 3 Er at 3.07–3.24 Å
Fe ×2 at 0.3442 0.0000 0.0761; neighbours 9 Fe at 2.45–2.65 Å, 2 Er at 3.08–3.15 Å, 1 Nd at 3.25 Å
Fe ×2 at 0.3447 0.0000 0.5800; neighbours 9 Fe at 2.45–2.66 Å, 2 Er at 3.06–3.22 Å, 1 Nd at 3.21 Å
Volume 515.2 Å³ per formula unit, formation energy 12 kcal/mol